## Relaxed crystal structures (calculated, ±0.05 eV/atom)

ErPd3B
Space group Pm-3m (No. 221), 5 atoms in the conventional cell
Cell: a = 4.248 Å
Er ×1 at 0.0000 0.0000 0.0000
B ×1 at 0.5000 0.5000 0.5000
Pd ×3 at 0.0000 0.5000 0.5000
Volume 76.6 Å³ per formula unit, formation energy -0.650 eV/atom
Same arrangement of atoms: ScPd3C, ErRh3B, HoPd3B, HoRh3C

---

ErRhPd2B
Space group P4/mmm (No. 123), 5 atoms in the conventional cell
Cell: a = 4.250 Å, c = 4.123 Å
Er ×1 at 0.0000 0.0000 0.0000
B ×1 at 0.5000 0.5000 0.5000
Pd ×2 at 0.5000 0.0000 0.5000
Rh ×1 at 0.5000 0.5000 0.0000
Volume 74.5 Å³ per formula unit, formation energy -0.735 eV/atom

---

Er2ReB6
Space group Pbam (No. 55), 36 atoms in the conventional cell
Cell: a = 9.104 Å, b = 11.438 Å, c = 3.622 Å
Er ×4 at 0.8228 0.4137 0.5000
Er ×4 at 0.4428 0.3706 0.5000
Re ×4 at 0.1384 0.3207 0.5000
B ×4 at 0.0532 0.4336 0.0000
B ×4 at 0.2497 0.4193 0.0000
B ×4 at 0.2922 0.2648 0.0000
B ×4 at 0.1304 0.1850 0.0000
B ×4 at 0.4813 0.2118 0.0000
B ×4 at 0.1002 0.0279 0.0000
Volume 94.3 Å³ per formula unit, formation energy -0.715 eV/atom

---

Er3ReB7
Space group Cmcm (No. 63), 44 atoms in the conventional cell
Cell: a = 3.483 Å, b = 15.562 Å, c = 9.247 Å
Er ×8 at 0.0000 0.1058 0.9406
Er ×4 at 0.5000 0.2569 0.7500
Re ×4 at 0.5000 0.4475 0.7500
B ×8 at 0.0000 0.2727 0.9663
B ×8 at 0.0000 0.3679 0.6501
B ×8 at 0.0000 0.4805 0.5943
B ×4 at 0.5000 0.0462 0.7500
Volume 125.3 Å³ per formula unit, formation energy -0.713 eV/atom

---

ErRh4B4
Space group Ccce (No. 68), 108 atoms in the conventional cell, origin choice 2
Cell: a = 7.432 Å, b = 22.253 Å, c = 7.452 Å
Er ×8 at 0.0000 0.5828 0.7500
Er ×4 at 0.5000 0.7500 0.7500
B ×16 at 0.6397 0.6394 0.9206
B ×16 at 0.6685 0.5287 0.6103
B ×16 at 0.8523 0.8031 0.9151
Rh ×16 at 0.6187 0.5415 0.9027
Rh ×16 at 0.6515 0.6246 0.6331
Rh ×16 at 0.8534 0.7068 0.8728
Volume 102.7 Å³ per formula unit, formation energy -0.579 eV/atom

---

ErRh4B4
Space group I4_1/acd (No. 142), 72 atoms in the conventional cell, origin choice 2
Cell: a = 7.451 Å, c = 14.802 Å
Er ×8 at 0.0000 0.2500 0.1250
B ×32 at 0.3309 0.1093 0.0432
Rh ×32 at 0.1177 0.4013 0.9384
Volume 102.7 Å³ per formula unit, formation energy -0.576 eV/atom
Same arrangement of atoms: YbRu4B4, CeRu4B4, EuRu4B4, URu4B4

* * *

## Relaxed crystal structure (±1.2 kcal/mol per atom)

### ErRh3B
Space group Pm-3m (No. 221), 5 atoms in the conventional cell
Cell: a = 4.144 Å
Er ×1 at 0.0000 0.0000 0.0000
B ×1 at 0.5000 0.5000 0.5000
Rh ×3 at 0.0000 0.5000 0.5000
Volume 71.2 Å³ per formula unit, formation energy −91 kcal/mol
Same arrangement of atoms: YPd3B, YPt3B, TmRh3B